MgNb2O4F2 polymorphs (calculated, from a machine-learned potential, ±1.4 kcal/mol)

A) C2, 114.5 Å³ per formula unit, energy above the lowest 11.5 kcal/mol; a = 9.612 Å, b = 5.089 Å, c = 5.679 Å, β = 124.5 °
   Mg: 1 F at 1.98 Å, 4 O at 2.00–2.08 Å
   Nb: 4 O at 1.85–2.17 Å, 2 F at 2.07–2.26 Å
   O: 1 Mg at 2.00–2.08 Å, 2 Nb at 1.85–2.17 Å
   F: 0 to 1 Mg at 1.98 Å, 2 Nb at 2.07–2.26 Å

B) P1, 115.5 Å³ per formula unit, energy above the lowest 0.0 kcal/mol; a = 5.115 Å, b = 5.377 Å, c = 5.545 Å, α = 93.7 °, β = 115.0 °, γ = 117.8 °
   Mg: 2 F at 1.97–2.10 Å, 4 O at 1.99–2.23 Å
   Nb: 4 O at 1.87–2.07 Å, 2 F at 2.18–2.38 Å
   O: 2 Nb at 1.87–2.07 Å, 1 Mg at 1.99–2.23 Å
   F: 1 Mg at 1.97–2.10 Å, 2 Nb at 2.18–2.38 Å


MgNb2S4Br4 polymorphs (±7 meV/atom)

A) P1, 282.5 Å³ per formula unit, energy above the lowest 0 meV/atom; a = 6.640 Å, b = 6.748 Å, c = 7.259 Å, α = 111.4 °, β = 105.9 °, γ = 96.7 °
   Mg: 1 S at 2.46 Å, 4 Br at 2.55–2.76 Å
   Nb: 4 S at 2.36–2.50 Å, 3 Br at 2.65–2.89 Å, 1 Nb at 2.67 Å
   S: 0 to 1 Mg at 2.46 Å, 2 Nb at 2.36–2.50 Å, 0 to 1 S at 2.04 Å
   Br: 1 Mg at 2.55–2.76 Å, 1 to 2 Nb at 2.65–2.89 Å
B) P1, 283.4 Å³ per formula unit, energy above the lowest 13 meV/atom; a = 6.522 Å, b = 6.732 Å, c = 7.378 Å, α = 109.6 °, β = 91.0 °, γ = 110.1 °
   Mg: 2 S at 2.45–2.77 Å, 3 Br at 2.52–2.64 Å
   Nb: 4 S at 2.35–2.57 Å, 3 Br at 2.63–2.88 Å, 1 Nb at 2.68 Å
   S: 2 Nb at 2.35–2.57 Å, 0 to 1 S at 2.04 Å, 0 to 1 Mg at 2.45–2.77 Å
   Br: 0 to 1 Mg at 2.52–2.64 Å, 1 to 2 Nb at 2.63–2.88 Å
C) C2, 235.8 Å³ per formula unit, energy above the lowest 95 meV/atom; a = 6.093 Å, b = 12.027 Å, c = 6.617 Å, β = 103.4 °
   Mg: 4 S at 2.48–3.04 Å, 2 Br at 2.74 Å
   Nb: 4 S at 2.42–2.70 Å, 4 Br at 2.70–2.78 Å, 1 Nb at 2.79 Å
   S: 2 Nb at 2.42–2.70 Å, 1 Mg at 2.48–3.04 Å, 0 to 1 S at 2.18 Å
   Br: 2 Nb at 2.70–2.78 Å, 0 to 1 Mg at 2.74 Å


MgNb2V2O8 polymorphs

A) C2, 163.7 Å³ per formula unit, energy above the lowest 0 meV/atom; a = 6.051 Å, b = 13.754 Å, c = 4.896 Å, β = 126.5 °
   Mg: 4 O at 1.97–2.01 Å
   Nb: 6 O at 1.85–2.31 Å
   V: 6 O at 2.05–2.13 Å
   O: 1 to 2 Nb at 1.85–2.31 Å, 1 to 2 V at 2.05–2.13 Å, 0 to 1 Mg at 1.97–2.01 Å

B) C2/m, 139.3 Å³ per formula unit, energy above the lowest 15 meV/atom; a = 9.280 Å, b = 6.151 Å, c = 6.682 Å, β = 133.1 °
   Mg: 6 O at 1.95–2.05 Å
   Nb: 7 O at 1.89–2.85 Å
   V: 6 O at 2.06–2.14 Å
   O: 1 to 2 Nb at 1.89–2.85 Å, 1 to 2 V at 2.06–2.14 Å, 0 to 1 Mg at 1.95–2.05 Å

C) C2, 156.5 Å³ per formula unit, energy above the lowest 46 meV/atom; a = 6.063 Å, b = 12.530 Å, c = 5.055 Å, β = 125.4 °
   Mg: 6 O at 2.02–2.11 Å
   Nb: 6 O at 1.82–2.55 Å
   V: 6 O at 2.08–2.20 Å
   O: 1 to 2 Nb at 1.82–2.55 Å, 1 to 2 V at 2.08–2.20 Å, 0 to 1 Mg at 2.02–2.11 Å